Crystal structures (computed, from a machine-learned potential, ±0.05 eV per atom)

Er3Rh3Ga8
Space group Immm (No. 71), 28 atoms in the conventional cell
Cell: a = 4.129 Å, b = 9.675 Å, c = 12.179 Å
Er ×2 at 0.0000 0.5000 0.0000; neighbours 12 Ga at 3.13–3.18 Å, 4 Rh at 3.39 Å, 4 Er at 4.01–4.13 Å
Er ×4 at 0.0000 0.5000 0.6708; neighbours 4 Rh at 2.93–2.99 Å, 12 Ga at 3.00–3.73 Å, 4 Er at 4.01–4.16 Å
Ga ×8 at 0.0000 0.2160 0.8776; neighbours 3 Rh at 2.55–2.57 Å, 4 Ga at 2.61–2.98 Å, 4 Er at 3.00–3.73 Å
Ga ×8 at 0.5000 0.6300 0.1699; neighbours 4 Ga at 2.51–2.66 Å, 1 Rh at 2.52 Å, 5 Er at 3.10–3.58 Å
Rh ×2 at 0.0000 0.0000 0.0000; neighbours 4 Ga at 2.57 Å, 4 Er at 2.93 Å, 4 Rh at 2.98 Å
Rh ×4 at 0.5000 0.7785 0.0000; neighbours 6 Ga at 2.52–2.55 Å, 2 Rh at 2.98 Å, 4 Er at 2.99–3.39 Å
Volume 243.3 Å³ per formula unit, formation energy -11.22 eV per formula unit

---

Er2Ru3Ga9
Space group Cmcm (No. 63), 56 atoms in the conventional cell
Cell: a = 12.724 Å, b = 7.471 Å, c = 9.583 Å
Er ×8 at 0.6620 0.6637 0.7500; neighbours 11 Ga at 2.99–3.14 Å, 6 Ru at 3.39–3.48 Å, 3 Er at 4.12–4.36 Å
Ga ×4 at 0.5000 0.3702 0.7500; neighbours 2 Ru at 2.58 Å, 6 Ga at 2.69–2.74 Å, 2 Er at 3.01 Å
Ga ×16 at 0.3356 0.3271 0.9227; neighbours 3 Ru at 2.51–2.57 Å, 5 Ga at 2.69–2.98 Å, 3 Er at 3.01–3.14 Å
Ga ×8 at 0.5000 0.1625 0.4383; neighbours 3 Ru at 2.59–2.62 Å, 5 Ga at 2.70–2.78 Å, 2 Er at 3.03 Å
Ga ×8 at 0.3925 0.0524 0.7500; neighbours 2 Ru at 2.58 Å, 6 Ga at 2.73–2.78 Å, 2 Er at 2.99–3.05 Å
Ru ×8 at 0.6764 0.0000 0.0000; neighbours 8 Ga at 2.51–2.62 Å, 4 Er at 3.39–3.48 Å
Ru ×4 at 0.5000 0.5000 0.0000; neighbours 8 Ga at 2.57–2.59 Å, 4 Er at 3.39 Å
Volume 227.7 Å³ per formula unit, formation energy -8.57 eV per formula unit

---

Er3Ru4Ga15
Space group Pnma (No. 62), 88 atoms in the conventional cell
Cell: a = 8.646 Å, b = 9.503 Å, c = 17.596 Å
Er ×4 at 0.8731 0.7500 0.1676; neighbours 13 Ga at 2.93–3.68 Å, 4 Ru at 3.27–3.31 Å, 1 Er at 4.07 Å
Er ×4 at 0.8757 0.7500 0.7485; neighbours 12 Ga at 2.96–3.08 Å, 4 Ru at 3.41–3.48 Å, 4 Er at 4.32–4.50 Å
Er ×4 at 0.6266 0.7500 0.5271; neighbours 11 Ga at 2.96–3.05 Å, 6 Ru at 3.35–3.56 Å, 3 Er at 4.07–4.50 Å
Ga ×8 at 0.6272 0.5615 0.2532; neighbours 2 Ru at 2.48–2.52 Å, 6 Ga at 2.55–2.94 Å, 3 Er at 2.96–3.16 Å
Ga ×4 at 0.5037 0.7500 0.1700; neighbours 4 Ga at 2.51–2.55 Å, 2 Ru at 2.75 Å, 2 Er at 3.07–3.19 Å
Ga ×4 at 0.6324 0.7500 0.0422; neighbours 7 Ga at 2.51–2.85 Å, 2 Ru at 2.63 Å, 1 Er at 3.03 Å
Ga ×8 at 0.8742 0.0755 0.3306; neighbours 2 Ru at 2.54–2.58 Å, 6 Ga at 2.70–2.94 Å, 2 Er at 3.06–3.08 Å
Ga ×4 at 0.7174 0.7500 0.3621; neighbours 5 Ga at 2.54–2.90 Å, 2 Ru at 2.55 Å, 3 Er at 3.01–3.68 Å
Ga ×8 at 0.6249 0.5880 0.6728; neighbours 2 Ru at 2.52 Å, 4 Ga at 2.78–2.93 Å, 4 Er at 2.97–3.21 Å
Ga ×8 at 0.8769 0.5606 0.4652; neighbours 3 Ru at 2.64–2.68 Å, 6 Ga at 2.70–2.90 Å, 1 Er at 3.02 Å
Ga ×4 at 0.9523 0.7500 0.5788; neighbours 2 Ru at 2.61 Å, 6 Ga at 2.64–3.03 Å, 2 Er at 2.96–3.06 Å
Ga ×4 at 0.8030 0.7500 0.9168; neighbours 2 Ru at 2.55 Å, 6 Ga at 2.65–3.03 Å, 2 Er at 2.97–3.03 Å
Ga ×8 at 0.8742 0.5704 0.0324; neighbours 3 Ru at 2.57–2.62 Å, 5 Ga at 2.71–2.89 Å, 3 Er at 2.93–3.05 Å
Ru ×8 at 0.6162 0.5041 0.3908; neighbours 8 Ga at 2.48–2.66 Å, 4 Er at 3.31–3.51 Å
Ru ×8 at 0.6300 0.5060 0.1131; neighbours 9 Ga at 2.52–2.75 Å, 3 Er at 3.27–3.56 Å
Volume 361.4 Å³ per formula unit, formation energy -12.92 eV per formula unit

---

ErTi2Ga4
Space group I4/mmm (No. 139), 14 atoms in the conventional cell
Cell: a = 6.688 Å, c = 5.449 Å
Er ×2 at 0.0000 0.0000 0.0000; neighbours 12 Ga at 2.86–3.30 Å, 8 Ti at 3.61 Å
Ti ×4 at 0.5000 0.0000 0.2500; neighbours 2 Ti at 2.72 Å, 8 Ga at 2.77 Å, 4 Er at 3.61 Å
Ga ×8 at 0.1972 0.8028 0.5000; neighbours 4 Ga at 2.64–2.90 Å, 4 Ti at 2.77 Å, 3 Er at 2.86–3.30 Å
Volume 121.9 Å³ per formula unit, formation energy -4.22 eV per formula unit

---

Crystal structure (±5 kJ/mol per atom)

### GdEr3
Space group P6_3/mmc (No. 194), 8 atoms in the conventional cell
Cell: a = 7.097 Å, c = 5.633 Å
Gd ×2 at 0.6667 0.3333 0.2500; neighbours 12 Er at 3.49–3.55 Å
Er ×6 at 0.3311 0.1656 0.7500; neighbours 8 Er at 3.47–3.57 Å, 4 Gd at 3.49–3.55 Å
Volume 122.9 Å³ per formula unit, formation energy 5 kJ/mol
Same arrangement of atoms: DyLu3, LiLu3, PmSm3, Sc3Cd